# Relaxed crystal structure (calculated, ±3 kJ/mol per atom)

### MgSc2Mn4O10
Space group P1 (No. 1), 17 atoms in the conventional cell
Cell: a = 3.735 Å, b = 5.522 Å, c = 10.288 Å, α = 93.85 °, β = 90.50 °, γ = 109.72 °
Mg ×1 at 0.5090 0.0072 0.1983; neighbours 5 O at 1.97–2.17 Å
Sc ×1 at 0.2004 0.3993 0.7561; neighbours 6 O at 2.02–2.25 Å
Sc ×1 at 0.7894 0.5714 0.2693; neighbours 6 O at 1.99–2.73 Å
Mn ×1 at 0.0772 0.1991 0.4677; neighbours 5 O at 1.87–2.29 Å
Mn ×1 at 0.1670 0.3376 0.0502; neighbours 6 O at 1.81–2.07 Å
Mn ×1 at 0.8919 0.7818 0.9437; neighbours 5 O at 1.99–2.25 Å
Mn ×1 at 0.8349 0.7150 0.5796; neighbours 5 O at 1.88–2.15 Å
O ×1 at 0.0615 0.1465 0.8962; neighbours 2 Mn at 1.81–1.99 Å, 1 Sc at 2.02 Å
O ×1 at 0.1046 0.0734 0.6326; neighbours 2 Mn at 1.89–1.93 Å, 1 Sc at 2.06 Å
O ×1 at 0.2631 0.5379 0.5544; neighbours 3 Mn at 1.91–2.15 Å, 1 Sc at 2.25 Å
O ×1 at 0.3111 0.6205 0.9463; neighbours 3 Mn at 1.88–2.05 Å, 1 Sc at 2.19 Å
O ×1 at 0.7829 0.5720 0.7441; neighbours 2 Mn at 1.90–2.25 Å, 2 Sc at 2.07–2.09 Å
O ×1 at 0.8924 0.8473 0.4144; neighbours 2 Mn at 1.87 Å, 1 Sc at 2.00 Å
O ×1 at 0.6409 0.2532 0.3674; neighbours 1 Sc at 2.00 Å, 2 Mn at 2.04–2.29 Å, 1 Mg at 2.08 Å
O ×1 at 0.3070 0.6110 0.2070; neighbours 2 Sc at 1.99 Å, 1 Mg at 2.07 Å, 1 Mn at 2.07 Å
O ×1 at 0.0075 0.0078 0.1374; neighbours 2 Mg at 1.97 Å, 2 Mn at 1.99–2.24 Å, 1 Sc at 2.73 Å
O ×1 at 0.6716 0.3440 0.0854; neighbours 2 Mn at 1.90 Å, 1 Sc at 2.15 Å, 1 Mg at 2.17 Å
Volume 199.2 Å³ per formula unit, formation energy -4295 kJ/mol